Solid-state reactions, energies at 0 K (calculated)

3 SrO + 2 AlCl3 → 3 SrCl2 + Al2O3   -996 ± 20 kJ/mol
6 KI + Nd2Te3 → 3 K2Te + 2 NdI3   586 ± 50 kJ/mol
ScBr3 + GdN → ScN + GdBr3   -174 ± 20 kJ/mol
Nd2Te3 + Lu2Se3 → Nd2Se3 + Lu2Te3   29 ± 30 kJ/mol
3 Na2O + 2 LuI3 → 6 NaI + Lu2O3   -1300 ± 30 kJ/mol
3 BaCl2 + Lu2S3 → 3 BaS + 2 LuCl3   396 ± 30 kJ/mol
4 RbCl + ZrBr4 → 4 RbBr + ZrCl4   -102 ± 9 kJ/mol
2 CdBr2 + HfO2 → 2 CdO + HfBr4   510 ± 14 kJ/mol

Sr2ZO4 (I4/mmm), Z = Ti, V, Cr, Mn, Fe, Co and Cu (±0.7 kcal/mol per atom)

compound,a (Å),c (Å),volume per formula unit (Å³),Z–O distance (Å),formation energy (kcal/mol)
Sr2TiO4,3.871,12.526,93.9,1.94,-547
Sr2VO4,3.807,12.528,90.8,1.90,-490
Sr2CrO4,3.771,12.545,89.2,1.89,-452
Sr2MnO4,3.778,12.429,88.7,1.89,-445
Sr2FeO4,3.832,12.325,90.5,1.92,-409
Sr2CoO4,3.763,12.429,88.0,1.88,-371
Sr2CuO4,3.837,12.239,90.1,1.92,-324

Solid-state reactions, energies at 0 K

3 SrO + 2 YF3 = 3 SrF2 + Y2O3   -89 ± 5 kcal/mol
2 ScBr3 + La2Se3 = Sc2Se3 + 2 LaBr3   -45 ± 9 kcal/mol
3 SrO + 2 LaBr3 = 3 SrBr2 + La2O3   -89 ± 5 kcal/mol
K2Te + MgS = K2S + MgTe   26 ± 3 kcal/mol
2 BeSe + HfBr4 = 2 BeBr2 + HfSe2   -9 ± 6 kcal/mol
6 RbI + Nd2O3 = 3 Rb2O + 2 NdI3   394 ± 7 kcal/mol

Crystal structures (±0.05 eV/atom)

### SrO2
Space group Immm (No. 71), 6 atoms in the conventional cell
Cell: a = 4.224 Å, b = 4.388 Å, c = 4.864 Å
Sr ×2 at 0.0000 0.5000 0.0000; neighbours 8 O at 2.55 Å
O ×4 at 0.5000 0.1720 0.0000; neighbours 1 O at 1.51 Å, 4 Sr at 2.55 Å
Volume 45.1 Å³ per formula unit, formation energy -2.197 eV/atom

### Ce4Pt12Sn25
Space group Im-3 (No. 204), 82 atoms in the conventional cell
Cell: a = 12.242 Å
Ce ×8 at 0.7500 0.2500 0.7500; neighbours 6 Pt at 3.34 Å, 12 Sn at 3.43–3.77 Å
Sn ×24 at 0.8765 0.0000 0.7510; neighbours 3 Pt at 2.61–2.68 Å, 4 Sn at 3.02–3.40 Å, 2 Ce at 3.43 Å
Sn ×24 at 0.8731 0.1193 0.5000; neighbours 3 Pt at 2.64–2.75 Å, 4 Sn at 2.92–3.40 Å, 2 Ce at 3.77 Å
Sn ×2 at 0.5000 0.5000 0.5000; neighbours 12 Sn at 3.40 Å
Pt ×24 at 0.0000 0.1664 0.3202; neighbours 6 Sn at 2.61–2.75 Å, 2 Ce at 3.34 Å
Volume 917.4 Å³ per formula unit, formation energy -0.655 eV/atom

Solid-state reactions, energies at 0 K

SrO + 3 PdO ⟶ SrPd3O4
Formation energies (eV): SrO -6.15; PdO -1.17; SrPd3O4 -10.52.
ΔE = 1×(-10.52) − 1×(-6.15) − 3×(-1.17) = -0.86 ± 0.13 eV

2 ZnO + 3 GeO2 ⟶ Zn2Ge3O8
Formation energies (eV): ZnO -3.652; GeO2 -6.012; Zn2Ge3O8 -25.539.
ΔE = 1×(-25.539) − 2×(-3.652) − 3×(-6.012) ≈ -0.20 ± 0.2 eV

2 LaCl3 + 3 BaCl2 ⟶ Ba3La2Cl12
Formation energies (eV): LaCl3 -11.1479; BaCl2 -8.9658; Ba3La2Cl12 -48.7191.
ΔE = 1×(-48.7191) − 2×(-11.1479) − 3×(-8.9658) ≈ 0.47 ± 0.12 eV

SrEO3 (Pm-3m), E = Mo, Tc, Ru and Ag (±0.7 kcal/mol per atom)

| compound | a (Å) | volume per formula unit (Å³) | E–O distance (Å) | formation energy from the elements (kcal/mol) |
| --- | --- | --- | --- | --- |
| SrMoO3 | 3.961 | 62.1 | 1.98 | -302 |
| SrTcO3 | 3.943 | 61.3 | 1.97 | -268 |
| SrRuO3 | 3.915 | 60.0 | 1.96 | -225 |
| SrAgO3 | 4.011 | 64.5 | 2.01 | -126 |

Coordination of Sr by O alone, 10009 crystal sites

neighbours: 9, 12, 8, 10, 7, 6, 11, other
share: 34%, 30%, 14%, 10%, 4%, 4%, 4%, 1%

Lowest-energy products of mixtures of solids, 0 K

SrO + Ce2O3: no products of lower energy found

ReSe2 + Ru = Re + RuSe2
Formation energies (eV): ReSe2 -1.34; Ru 0.00; Re 0.00; RuSe2 -1.68.
ΔE = 1×(0.00) + 1×(-1.68) − 1×(-1.34) − 1×(0.00) = -0.34 ± 0.15 eV

SnCl4 + 2 Ca = Sn + 2 CaCl2
Formation energies (eV): SnCl4 -5.67; Ca 0.00; Sn 0.00; CaCl2 -8.30.
ΔE = 1×(0.00) + 2×(-8.30) − 1×(-5.67) − 2×(0.00) = -10.93 ± 0.14 eV

PbI2 + Mn = Pb + MnI2
Formation energies (eV): PbI2 -1.81; Mn 0.00; Pb 0.00; MnI2 -2.70.
ΔE = 1×(0.00) + 1×(-2.70) − 1×(-1.81) − 1×(0.00) = -0.89 ± 0.08 eV

Er2Te3 + Ir: no products of lower energy found

LuBr3 + CuBr2: no products of lower energy found